Crystal structure (calculated, ±0.03 eV per atom)

### Li2Mn3B3O9
Space group P-1 (No. 2), 34 atoms in the conventional cell
Cell: a = 5.133 Å, b = 7.942 Å, c = 8.942 Å, α = 100.46 °, β = 104.27 °, γ = 92.67 °
Li ×2; neighbours 4 O at 1.89–2.00 Å
Li ×2; neighbours 4 O at 1.90–1.99 Å
Mn ×2; neighbours 5 O at 1.89–2.03 Å
Mn ×2; neighbours 6 O at 2.07–2.68 Å
Mn ×2; neighbours 6 O at 2.10–2.53 Å
B ×2; neighbours 3 O at 1.37–1.41 Å
B ×2; neighbours 3 O at 1.38 Å
B ×2; neighbours 3 O at 1.34–1.40 Å
O ×2; neighbours 1 B at 1.37 Å, 1 Li at 1.90 Å, 1 Mn at 1.94 Å
O ×2; neighbours 1 B at 1.41 Å, 2 Mn at 1.92–2.27 Å, 1 Li at 1.94 Å
O ×2; neighbours 1 B at 1.38 Å, 1 Li at 1.89 Å, 2 Mn at 2.07–2.28 Å
O ×2; neighbours 1 B at 1.37 Å, 1 Li at 1.93 Å, 2 Mn at 2.03–2.53 Å
O ×2; neighbours 1 B at 1.38 Å, 1 Li at 2.00 Å, 2 Mn at 2.07–2.30 Å
O ×2; neighbours 1 B at 1.38 Å, 3 Mn at 2.11–2.68 Å
O ×2; neighbours 1 B at 1.38 Å, 2 Mn at 1.89–2.10 Å
O ×2; neighbours 1 B at 1.40 Å, 2 Mn at 1.98–2.15 Å, 1 Li at 1.99 Å
O ×2; neighbours 1 B at 1.34 Å, 2 Li at 1.90–1.99 Å, 1 Mn at 2.14 Å
Volume 172.9 Å³ per formula unit, formation energy -40.98 eV per formula unit